## Crystal structures (calculated, machine-learned potential, ±0.03 eV per atom)

Ca8Fe5W3O24
Space group P1 (No. 1), 40 atoms in the conventional cell
Cell: a = 7.708 Å, b = 7.716 Å, c = 9.350 Å, α = 113.64 °, β = 113.62 °, γ = 91.40 °
Ca ×1 at 0.8318 0.3791 0.7426; neighbours 9 O at 2.30–2.92 Å
Ca ×1 at 0.3501 0.8974 0.7373; neighbours 8 O at 2.29–2.74 Å
Ca ×1 at 0.6384 0.6099 0.2568; neighbours 10 O at 2.31–3.14 Å
Ca ×1 at 0.1596 0.0864 0.2589; neighbours 9 O at 2.34–3.13 Å
Ca ×1 at 0.6454 0.1028 0.2621; neighbours 9 O at 2.26–3.15 Å
Ca ×1 at 0.1708 0.6219 0.2588; neighbours 9 O at 2.31–2.91 Å
Ca ×1 at 0.8415 0.9093 0.7386; neighbours 9 O at 2.35–3.13 Å
Ca ×1 at 0.3618 0.3971 0.7474; neighbours 10 O at 2.32–3.14 Å
Fe ×1 at 0.2508 0.7482 0.9975; neighbours 6 O at 1.95–2.11 Å
Fe ×1 at 0.7461 0.2515 0.0005; neighbours 6 O at 1.89–2.07 Å
Fe ×1 at 0.0001 0.0011 0.5000; neighbours 6 O at 1.93–2.08 Å
Fe ×1 at 0.5006 0.4999 0.5012; neighbours 6 O at 1.93–2.06 Å
Fe ×1 at 0.5003 0.0004 0.4995; neighbours 6 O at 1.97–2.03 Å
W ×1 at 0.9990 0.4987 0.4988; neighbours 6 O at 1.90–1.92 Å
W ×1 at 0.7516 0.7546 0.0003; neighbours 6 O at 1.89–1.95 Å
W ×1 at 0.2483 0.2470 0.0004; neighbours 6 O at 1.89–1.95 Å
O ×1 at 0.7347 0.4348 0.4528; neighbours 1 W at 1.91 Å, 1 Fe at 2.06 Å, 3 Ca at 2.34–2.72 Å
O ×1 at 0.2236 0.9380 0.4618; neighbours 2 Fe at 1.93–2.03 Å, 3 Ca at 2.31–2.52 Å
O ×1 at 0.6825 0.4899 0.9635; neighbours 1 W at 1.95 Å, 1 Fe at 2.04 Å, 3 Ca at 2.34–2.69 Å
O ×1 at 0.1778 0.9856 0.9497; neighbours 1 W at 1.89 Å, 1 Fe at 2.09 Å, 3 Ca at 2.42–2.74 Å
O ×1 at 0.7782 0.0632 0.5417; neighbours 2 Fe at 1.93–2.02 Å, 3 Ca at 2.30–2.55 Å
O ×1 at 0.2630 0.5643 0.5436; neighbours 1 W at 1.92 Å, 1 Fe at 2.06 Å, 3 Ca at 2.35–2.69 Å
O ×1 at 0.8226 0.0185 0.0471; neighbours 1 W at 1.92 Å, 1 Fe at 2.06 Å, 3 Ca at 2.43–2.74 Å
O ×1 at 0.3180 0.5051 0.0391; neighbours 1 W at 1.90 Å, 1 Fe at 2.10 Å, 3 Ca at 2.34–2.68 Å
O ×1 at 0.6896 0.6580 0.7580; neighbours 1 W at 1.92 Å, 1 Fe at 2.03 Å, 3 Ca at 2.35–3.14 Å
O ×1 at 0.1828 0.1605 0.7577; neighbours 1 W at 1.92 Å, 1 Fe at 2.03 Å, 3 Ca at 2.32–3.13 Å
O ×1 at 0.4036 0.9142 0.2475; neighbours 2 Fe at 1.95 Å, 4 Ca at 2.26–3.01 Å
O ×1 at 0.9102 0.4405 0.2574; neighbours 1 W at 1.92 Å, 1 Fe at 2.04 Å, 2 Ca at 2.41–2.50 Å
O ×1 at 0.8142 0.8439 0.2419; neighbours 1 W at 1.92 Å, 1 Fe at 2.04 Å, 3 Ca at 2.31–3.13 Å
O ×1 at 0.3162 0.3382 0.2427; neighbours 1 W at 1.91 Å, 1 Fe at 2.04 Å, 4 Ca at 2.35–3.15 Å
O ×1 at 0.0854 0.5556 0.7365; neighbours 1 W at 1.90 Å, 1 Fe at 2.07 Å, 2 Ca at 2.39–2.47 Å
O ×1 at 0.6013 0.0873 0.7591; neighbours 2 Fe at 1.89–2.02 Å, 4 Ca at 2.29–3.07 Å
O ×1 at 0.9791 0.7624 0.5474; neighbours 1 W at 1.92 Å, 1 Fe at 2.08 Å, 3 Ca at 2.36–2.69 Å
O ×1 at 0.4800 0.2754 0.5410; neighbours 2 Fe at 1.93–2.02 Å, 3 Ca at 2.33–2.59 Å
O ×1 at 0.0076 0.7242 0.0445; neighbours 1 W at 1.89 Å, 1 Fe at 2.11 Å, 3 Ca at 2.35–2.76 Å
O ×1 at 0.5159 0.2247 0.0508; neighbours 1 W at 1.95 Å, 1 Fe at 2.03 Å, 3 Ca at 2.40–2.74 Å
O ×1 at 0.5224 0.7268 0.4647; neighbours 2 Fe at 1.93–2.03 Å, 3 Ca at 2.33–2.55 Å
O ×1 at 0.0181 0.2353 0.4471; neighbours 1 W at 1.92 Å, 1 Fe at 2.07 Å, 3 Ca at 2.36–2.74 Å
O ×1 at 0.4886 0.7706 0.9435; neighbours 1 W at 1.90 Å, 1 Fe at 2.11 Å, 3 Ca at 2.39–2.78 Å
O ×1 at 0.9887 0.2780 0.9601; neighbours 1 W at 1.92 Å, 1 Fe at 2.07 Å, 3 Ca at 2.36–2.75 Å
Volume 455.3 Å³ per formula unit, formation energy -105.43 eV per formula unit

CaFeWO6
Space group P1 (No. 1), 9 atoms in the conventional cell
Cell: a = 5.170 Å, b = 5.281 Å, c = 5.354 Å, α = 61.16 °, β = 61.43 °, γ = 89.87 °
Ca ×1 at 0.5038 0.5176 0.9980; neighbours 12 O at 2.34–3.08 Å
Fe ×1 at 0.7547 0.2662 0.5000; neighbours 6 O at 1.74–2.11 Å
W ×1 at 0.2498 0.7770 0.4953; neighbours 6 O at 1.83–2.10 Å
O ×1 at 0.0388 0.4231 0.5153; neighbours 1 Fe at 1.74 Å, 1 W at 2.10 Å, 2 Ca at 2.45–3.00 Å
O ×1 at 0.5427 0.5258 0.5329; neighbours 1 Fe at 1.78 Å, 1 W at 2.03 Å, 2 Ca at 2.38–2.99 Å
O ×1 at 0.9421 0.9492 0.4932; neighbours 1 W at 1.83 Å, 1 Fe at 1.94 Å, 2 Ca at 2.42–3.08 Å
O ×1 at 0.4809 0.9444 0.0307; neighbours 1 W at 1.85 Å, 1 Fe at 2.11 Å, 2 Ca at 2.34–2.95 Å
O ×1 at 0.4681 0.0736 0.4643; neighbours 1 W at 1.83 Å, 1 Fe at 1.93 Å, 2 Ca at 2.38–3.04 Å
O ×1 at 0.0191 0.5231 0.9702; neighbours 1 W at 1.87 Å, 1 Fe at 2.08 Å, 2 Ca at 2.58–2.60 Å
Volume 107.4 Å³ per formula unit, formation energy -19.10 eV per formula unit

Ca4YFe5O13
Space group Pnma (No. 62), 92 atoms in the conventional cell
Cell: a = 5.478 Å, b = 36.900 Å, c = 5.475 Å
Ca ×8 at 0.0327 0.5435 0.4839; neighbours 8 O at 2.31–3.14 Å
Ca ×8 at 0.9566 0.3449 0.5191; neighbours 7 O at 2.25–3.14 Å
Y ×4 at 0.4324 0.7500 0.0188; neighbours 8 O at 2.30–2.65 Å
Fe ×8 at 0.9927 0.8010 0.9848; neighbours 6 O at 1.94–2.12 Å
Fe ×8 at 0.0532 0.9000 0.9406; neighbours 4 O at 1.84–1.91 Å
Fe ×4 at 0.0000 0.5000 0.0000; neighbours 6 O at 1.96–2.12 Å
O ×8 at 0.7115 0.1897 0.2022; neighbours 2 Fe at 1.94 Å, 2 Ca at 2.25–2.54 Å, 1 Y at 2.65 Å
O ×8 at 0.5366 0.1434 0.5805; neighbours 2 Fe at 1.84–2.12 Å, 2 Ca at 2.28–2.36 Å
O ×8 at 0.2996 0.2901 0.7916; neighbours 2 Fe at 2.05 Å, 2 Y at 2.33–2.46 Å, 2 Ca at 2.43–3.14 Å
O ×4 at 0.4708 0.2500 0.3891; neighbours 2 Fe at 1.96 Å, 2 Y at 2.30–2.32 Å
O ×8 at 0.4692 0.5562 0.4235; neighbours 2 Fe at 1.84–2.12 Å, 3 Ca at 2.31–3.14 Å
O ×8 at 0.7731 0.9929 0.7264; neighbours 2 Fe at 1.96 Å, 4 Ca at 2.36–2.88 Å
O ×8 at 0.8956 0.9004 0.6285; neighbours 2 Fe at 1.91 Å, 2 Ca at 2.34 Å
Volume 276.7 Å³ per formula unit, formation energy -58.60 eV per formula unit

Ca2YFeO5
Space group Ima2 (No. 46), 36 atoms in the conventional cell
Cell: a = 16.232 Å, b = 5.531 Å, c = 5.330 Å
Ca ×8 at 0.9022 0.5241 0.9999; neighbours 8 O at 2.31–2.95 Å
Y ×4 at 0.7500 0.0378 0.9668; neighbours 5 O at 2.11–3.12 Å
Fe ×4 at 0.0000 0.5000 0.5143; neighbours 6 O at 1.92–2.12 Å
O ×4 at 0.7500 0.0747 0.5500; neighbours 3 Y at 2.19–3.12 Å, 2 Ca at 2.54 Å
O ×8 at 0.8719 0.5696 0.5431; neighbours 1 Y at 2.11 Å, 1 Fe at 2.12 Å, 3 Ca at 2.31–2.95 Å
O ×8 at 0.5147 0.2541 0.2632; neighbours 2 Fe at 1.92–1.95 Å, 4 Ca at 2.40–2.61 Å
Volume 119.6 Å³ per formula unit, formation energy -26.41 eV per formula unit